Crystal structures (calculated, ±1.2 kcal/mol per atom)

### ScZrZn2
Space group Amm2 (No. 38), 8 atoms in the conventional cell
Cell: a = 4.258 Å, b = 3.303 Å, c = 10.748 Å
Zr ×2 at 0.0000 0.0000 0.1626
Sc ×2 at 0.5000 0.0000 0.8397
Zn ×2 at 0.0000 0.5000 0.9286
Zn ×2 at 0.5000 0.5000 0.0689
Volume 75.6 Å³ per formula unit, formation energy -23 kcal/mol

### ScZr3
Space group P6_3/mmc (No. 194), 8 atoms in the conventional cell
Cell: a = 6.478 Å, c = 5.113 Å
Zr ×6 at 0.1672 0.8328 0.2500
Sc ×2 at 0.3333 0.6667 0.7500
Volume 92.9 Å³ per formula unit, formation energy -2 kcal/mol

### Se
Space group P2_12_12 (No. 18), 4 atoms in the conventional cell
Cell: a = 4.763 Å, b = 7.405 Å, c = 2.718 Å
Se ×4 at 0.6833 0.3966 0.2623
Volume 24.0 Å³ per formula unit, formation energy 5 kcal/mol

### Se
Space group R-3m (No. 166), 6 atoms in the conventional cell
Cell: a = 3.361 Å, c = 15.336 Å
Se ×6 at 0.6667 0.3333 0.2631
Volume 25.0 Å³ per formula unit, formation energy 4 kcal/mol

### Se
Space group Cmcm (No. 63), 4 atoms in the conventional cell
Cell: a = 2.763 Å, b = 7.458 Å, c = 4.604 Å
Se ×4 at 0.5000 0.0685 0.7500
Volume 23.7 Å³ per formula unit, formation energy 5 kcal/mol

### Se
Space group P2_1/c (No. 14), 64 atoms in the conventional cell
Cell: a = 14.914 Å, b = 14.585 Å, c = 8.648 Å, β = 94.19 °
Se ×4 at 0.5849 0.1680 0.6915
Se ×4 at 0.3214 0.1409 0.4693
Se ×4 at 0.1884 0.7599 0.8517
Se ×4 at 0.0222 0.2896 0.3381
Se ×4 at 0.4055 0.0148 0.8602
Se ×4 at 0.4805 0.2833 0.6235
Se ×4 at 0.0284 0.6444 0.0916
Se ×4 at 0.7223 0.9581 0.7354
Se ×4 at 0.8510 0.4716 0.1493
Se ×4 at 0.5129 0.4118 0.7821
Se ×4 at 0.6919 0.3148 0.0095
Se ×4 at 0.1910 0.5908 0.4527
Se ×4 at 0.9797 0.5396 0.2730
Se ×4 at 0.7443 0.4965 0.7363
Se ×4 at 0.7266 0.7144 0.6217
Se ×4 at 0.1463 0.3199 0.5107
Volume 29.3 Å³ per formula unit, formation energy 1 kcal/mol

### Se
Space group P2_1/c (No. 14), 32 atoms in the conventional cell
Cell: a = 9.121 Å, b = 7.995 Å, c = 12.866 Å, β = 90.27 °
Se ×4 at 0.5605 0.3104 0.9128
Se ×4 at 0.7543 0.2244 0.0190
Se ×4 at 0.7505 0.4010 0.1647
Se ×4 at 0.9477 0.5828 0.1387
Se ×4 at 0.8380 0.8322 0.0837
Se ×4 at 0.8627 0.8409 0.9019
Se ×4 at 0.6355 0.7542 0.8367
Se ×4 at 0.6702 0.4759 0.7852
Volume 29.3 Å³ per formula unit, formation energy 1 kcal/mol

### SiSe2
Space group Ibam (No. 72), 12 atoms in the conventional cell
Cell: a = 5.888 Å, b = 9.633 Å, c = 5.839 Å
Si ×4 at 0.0000 0.5000 0.7500
Se ×8 at 0.2159 0.3761 0.5000
Volume 82.8 Å³ per formula unit, formation energy -36 kcal/mol